# Crystal structures (computed, machine-learned potential, ±0.05 eV per atom)

MnGaN2
Space group P1 (No. 1), 8 atoms in the conventional cell
Cell: a = 3.213 Å, b = 5.171 Å, c = 5.517 Å, α = 98.83 °, β = 102.11 °, γ = 96.10 °
Mn ×1 at 0.5193 0.4960 0.4775; neighbours 4 N at 1.94–2.08 Å, 2 Mn at 2.77 Å
Mn ×1 at 0.4639 0.5173 0.9735; neighbours 6 N at 1.97–2.61 Å, 2 Mn at 2.77 Å
Ga ×1 at 0.8978 0.0585 0.8145; neighbours 4 N at 1.90–1.99 Å
Ga ×1 at 0.1574 0.9836 0.3230; neighbours 4 N at 1.91–2.00 Å
N ×1 at 0.8624 0.6868 0.7995; neighbours 1 Ga at 1.90 Å, 3 Mn at 1.94–2.29 Å
N ×1 at 0.1114 0.2846 0.1534; neighbours 2 Ga at 1.94–1.99 Å, 3 Mn at 2.05–2.61 Å
N ×1 at 0.3760 0.1954 0.6700; neighbours 3 Ga at 1.95–2.00 Å, 2 Mn at 2.08–2.12 Å
N ×1 at 0.6119 0.7778 0.2887; neighbours 2 Ga at 1.91 Å, 2 Mn at 1.95–1.97 Å
Volume 43.8 Å³ per formula unit, formation energy -1.14 eV per formula unit

Mn3Ga3N5
Space group P-1 (No. 2), 22 atoms in the conventional cell
Cell: a = 5.644 Å, b = 6.987 Å, c = 7.313 Å, α = 86.94 °, β = 85.48 °, γ = 72.42 °
Mn ×2 at 0.1066 0.3470 0.6357; neighbours 5 N at 1.98–2.20 Å
Mn ×2 at 0.7738 0.6572 0.9935; neighbours 4 N at 1.91–2.04 Å
Mn ×2 at 0.4400 0.5133 0.2943; neighbours 5 N at 2.05–2.46 Å
Ga ×2 at 0.8312 0.1694 0.0290; neighbours 2 N at 1.92–1.94 Å
Ga ×2 at 0.0832 0.8414 0.6200; neighbours 3 N at 1.89–2.00 Å
Ga ×2 at 0.5160 0.9969 0.6893; neighbours 4 N at 1.88–2.08 Å
N ×2 at 0.4096 0.2578 0.7797; neighbours 1 Ga at 1.88 Å, 3 Mn at 1.91–2.06 Å
N ×2 at 0.1944 0.5825 0.5207; neighbours 1 Ga at 1.89 Å, 4 Mn at 1.98–2.46 Å
N ×2 at 0.9014 0.3854 0.8843; neighbours 1 Ga at 1.92 Å, 4 Mn at 2.00–2.32 Å
N ×2 at 0.7714 0.9511 0.4867; neighbours 4 Ga at 1.95–2.08 Å, 1 Mn at 2.20 Å
N ×2 at 0.4904 0.7692 0.8358; neighbours 2 Ga at 1.91–1.94 Å, 2 Mn at 1.98–2.15 Å
Volume 137.0 Å³ per formula unit, formation energy -2.20 eV per formula unit

NbMn2Ga
Space group Fm-3m (No. 225), 16 atoms in the conventional cell
Cell: a = 6.004 Å
Mn ×8 at 0.2500 0.2500 0.7500; neighbours 4 Ga at 2.60 Å, 4 Nb at 2.60 Å, 6 Mn at 3.00 Å
Nb ×4 at 0.5000 0.5000 0.0000; neighbours 8 Mn at 2.60 Å, 6 Ga at 3.00 Å
Ga ×4 at 0.5000 0.0000 0.0000; neighbours 8 Mn at 2.60 Å, 6 Nb at 3.00 Å
Volume 54.1 Å³ per formula unit, formation energy -0.87 eV per formula unit

Nd2MnGaO6
Space group P2_1/c (No. 14), 20 atoms in the conventional cell
Cell: a = 5.387 Å, b = 5.696 Å, c = 9.268 Å, β = 125.18 °
Nd ×4 at 0.2361 0.9368 0.2500; neighbours 9 O at 2.34–3.13 Å
Mn ×2 at 0.5000 0.5000 0.5000; neighbours 6 O at 1.92–2.16 Å
Ga ×2 at 0.0000 0.5000 0.0000; neighbours 6 O at 1.90–2.08 Å
O ×4 at 0.8389 0.1953 0.0439; neighbours 1 Mn at 1.97 Å, 1 Ga at 2.08 Å, 3 Nd at 2.38–2.62 Å
O ×4 at 0.7595 0.8154 0.5468; neighbours 1 Ga at 1.90 Å, 1 Mn at 2.16 Å, 3 Nd at 2.34–2.66 Å
O ×4 at 0.3422 0.5219 0.2544; neighbours 1 Mn at 1.92 Å, 1 Ga at 1.99 Å, 3 Nd at 2.35–3.13 Å
Volume 116.2 Å³ per formula unit, formation energy -30.26 eV per formula unit

Nd3MnGaS7
Space group P6_3 (No. 173), 24 atoms in the conventional cell
Cell: a = 9.913 Å, c = 6.036 Å
Nd ×6 at 0.1452 0.3762 0.7436; neighbours 8 S at 2.80–3.53 Å
Mn ×2 at 0.0000 0.0000 0.5356; neighbours 6 S at 2.55–2.62 Å
Ga ×2 at 0.3333 0.6667 0.1641; neighbours 4 S at 2.23–2.28 Å
S ×6 at 0.0963 0.2425 0.2964; neighbours 2 Mn at 2.55–2.62 Å, 4 Nd at 2.85–3.53 Å
S ×6 at 0.4242 0.5174 0.0115; neighbours 1 Ga at 2.28 Å, 3 Nd at 2.80–2.98 Å
S ×2 at 0.3333 0.6667 0.5339; neighbours 1 Ga at 2.23 Å, 3 Nd at 2.83 Å
Volume 256.8 Å³ per formula unit, formation energy -22.90 eV per formula unit

MnNi9Ga2
Space group P4/mmm (No. 123), 12 atoms in the conventional cell
Cell: a = 3.560 Å, c = 10.632 Å
Mn ×1 at 0.0000 0.0000 0.0000; neighbours 12 Ni at 2.52 Å, 4 Mn at 3.56 Å
Ga ×2 at 0.0000 0.0000 0.3340; neighbours 12 Ni at 2.51 Å
Ni ×1 at 0.5000 0.5000 0.0000; neighbours 8 Ni at 2.52 Å, 4 Mn at 2.52 Å
Ni ×2 at 0.5000 0.5000 0.3335; neighbours 8 Ni at 2.51 Å, 4 Ga at 2.52 Å
Ni ×4 at 0.5000 0.0000 0.1672; neighbours 8 Ni at 2.51 Å, 2 Ga at 2.51 Å, 2 Mn at 2.52 Å
Ni ×2 at 0.5000 0.0000 0.5000; neighbours 4 Ga at 2.51 Å, 8 Ni at 2.51 Å
Volume 134.7 Å³ per formula unit, formation energy -3.20 eV per formula unit

MnNi2Ga
Space group Fm-3m (No. 225), 16 atoms in the conventional cell
Cell: a = 5.794 Å
Mn ×4 at 0.0000 0.0000 0.5000; neighbours 8 Ni at 2.51 Å, 6 Ga at 2.90 Å
Ga ×4 at 0.5000 0.0000 0.5000; neighbours 8 Ni at 2.51 Å, 6 Mn at 2.90 Å
Ni ×8 at 0.2500 0.7500 0.2500; neighbours 4 Ga at 2.51 Å, 4 Mn at 2.51 Å, 6 Ni at 2.90 Å
Volume 48.6 Å³ per formula unit, formation energy -1.52 eV per formula unit

Mn3Ni9Ga4
Space group Pm-3m (No. 221), 16 atoms in the conventional cell
Cell: a = 5.757 Å
Mn ×3 at 0.0000 0.5000 0.5000; neighbours 8 Ni at 2.51 Å, 6 Ga at 2.88 Å
Ga ×1 at 0.5000 0.5000 0.5000; neighbours 8 Ni at 2.53 Å, 6 Mn at 2.88 Å
Ga ×3 at 0.5000 0.0000 0.0000; neighbours 10 Ni at 2.48–2.88 Å, 4 Mn at 2.88 Å
Ni ×8 at 0.7539 0.7539 0.7539; neighbours 7 Ni at 2.45–2.92 Å, 4 Ga at 2.48–2.53 Å, 3 Mn at 2.51 Å
Ni ×1 at 0.0000 0.0000 0.0000; neighbours 8 Ni at 2.45 Å, 6 Ga at 2.88 Å
Volume 190.8 Å³ per formula unit, formation energy -5.73 eV per formula unit